Relaxed crystal structure (calculated, ±0.05 eV/atom)

### Er2Co3Si5
Space group C2/c (No. 15), 40 atoms in the conventional cell
Cell: a = 10.656 Å, b = 11.345 Å, c = 5.434 Å, β = 118.49 °
Er ×8 at 0.2328 0.3632 0.2356
Co ×4 at 0.0000 0.9969 0.2500
Co ×8 at 0.9020 0.6395 0.3727
Si ×4 at 0.0000 0.5118 0.7500
Si ×4 at 0.0000 0.7875 0.2500
Si ×4 at 0.0000 0.2276 0.2500
Si ×8 at 0.6658 0.5989 0.1680
Volume 144.4 Å³ per formula unit, formation energy -0.756 eV/atom

---

Relaxed crystal structures (±0.05 eV per atom)

### CeAlSi
Space group I4_1md (No. 109), 12 atoms in the conventional cell
Cell: a = 4.241 Å, c = 14.547 Å
Ce ×4 at 0.0000 0.5000 0.4178
Al ×4 at 0.5000 0.0000 0.3344
Si ×4 at 0.0000 0.5000 0.0008
Volume 65.4 Å³ per formula unit, formation energy -2.21 eV per formula unit

### Ba4LaTiNb3O15
Space group P3 (No. 143), 24 atoms in the conventional cell
Cell: a = 5.705 Å, c = 11.485 Å
Ba ×1 at 0.3333 0.6667 0.7938
Ba ×1 at 0.6667 0.3333 0.2041
Ba ×1 at 0.3333 0.6667 0.4159
Ba ×1 at 0.0000 0.0000 0.9997
La ×1 at 0.6667 0.3333 0.5619
Ti ×1 at 0.6667 0.3333 0.8875
Nb ×1 at 0.3333 0.6667 0.0988
Nb ×1 at 0.0000 0.0000 0.3199
Nb ×1 at 0.0000 0.0000 0.6835
O ×3 at 0.6752 0.9095 0.6081
O ×3 at 0.3329 0.1532 0.3978
O ×3 at 0.6636 0.8342 0.2004
O ×3 at 0.3395 0.1493 0.8037
O ×3 at 0.4936 0.4955 0.0017
Volume 323.7 Å³ per formula unit, formation energy -79.33 eV per formula unit